Crystal structures (computed, machine-learned potential, ±0.05 eV per atom)

### NdNiAl4
Space group Cmcm (No. 63), 24 atoms in the conventional cell
Cell: a = 4.104 Å, b = 15.689 Å, c = 6.559 Å
Nd ×4 at 0.5000 0.6148 0.7500; neighbours 13 Al at 3.03–3.33 Å, 4 Ni at 3.25–3.70 Å, 4 Nd at 4.10–4.87 Å
Al ×4 at 0.5000 0.0000 0.0000; neighbours 6 Al at 2.90–3.01 Å, 4 Nd at 3.18 Å
Al ×4 at 0.0000 0.9219 0.7500; neighbours 1 Ni at 2.30 Å, 8 Al at 2.90–3.00 Å, 3 Nd at 3.03–3.33 Å
Al ×8 at 0.5000 0.8092 0.9476; neighbours 3 Ni at 2.39–2.48 Å, 6 Al at 2.59–3.01 Å, 3 Nd at 3.09–3.31 Å
Ni ×4 at 0.0000 0.7755 0.7500; neighbours 7 Al at 2.30–2.48 Å, 4 Nd at 3.25–3.70 Å
Volume 105.6 Å³ per formula unit, formation energy -3.54 eV per formula unit

### PmPd3
Space group Pm-3m (No. 221), 4 atoms in the conventional cell
Cell: a = 4.100 Å
Pm ×1 at 0.0000 0.0000 0.0000; neighbours 12 Pd at 2.90 Å, 6 Pm at 4.10 Å
Pd ×3 at 0.0000 0.5000 0.5000; neighbours 8 Pd at 2.90 Å, 4 Pm at 2.90 Å
Volume 68.9 Å³ per formula unit, formation energy -3.53 eV per formula unit

### RbMnSb
Space group P4/nmm (No. 129), 6 atoms in the conventional cell, origin choice 2
Cell: a = 4.739 Å, c = 8.394 Å
Rb ×2 at 0.2500 0.2500 0.6481; neighbours 5 Sb at 3.63–3.88 Å, 4 Mn at 3.79 Å, 8 Rb at 4.17–4.74 Å
Mn ×2 at 0.2500 0.7500 0.0000; neighbours 4 Sb at 2.84 Å, 4 Mn at 3.35 Å, 4 Rb at 3.79 Å
Sb ×2 at 0.2500 0.2500 0.1854; neighbours 4 Mn at 2.84 Å, 5 Rb at 3.63–3.88 Å
Volume 94.3 Å³ per formula unit, formation energy -1.47 eV per formula unit

### CrH18N6I7
Space group C2/m (No. 12), 64 atoms in the conventional cell
Cell: a = 15.742 Å, b = 7.756 Å, c = 9.619 Å, β = 122.32 °
Cr ×2 at 0.5000 0.0000 0.5000; neighbours 6 N at 2.07 Å
H ×8 at 0.4071 0.8476 0.2035; neighbours 1 N at 1.02 Å
H ×8 at 0.5131 0.2526 0.3238; neighbours 1 N at 1.02 Å
H ×8 at 0.6628 0.1048 0.5053; neighbours 1 N at 1.02 Å
H ×8 at 0.4172 0.2877 0.3403; neighbours 1 N at 1.03 Å
H ×4 at 0.6974 0.0000 0.6735; neighbours 1 N at 1.03 Å
I ×4 at 0.6627 0.5000 0.5371
I ×4 at 0.1008 0.5000 0.1272; neighbours 1 I at 2.78 Å
I ×2 at 0.5000 0.5000 0.0000; neighbours 2 I at 2.92 Å
I ×4 at 0.1881 0.0000 0.0073; neighbours 1 I at 2.92 Å
N ×8 at 0.4550 0.1915 0.3220; neighbours 3 H at 1.02 Å, 1 Cr at 2.08 Å
N ×4 at 0.6453 0.0000 0.5493; neighbours 3 H at 1.02 Å, 1 Cr at 2.07 Å
Volume 496.2 Å³ per formula unit, formation energy -13.49 eV per formula unit

### Li24Cr5Ti7O36
Space group P1 (No. 1), 72 atoms in the conventional cell
Cell: a = 4.977 Å, b = 9.625 Å, c = 13.207 Å, α = 80.58 °, β = 79.41 °, γ = 85.41 °
Li: neighbours 6 O at 1.98–2.26 Å
Ti: neighbours 6 O at 1.90–2.03 Å, 0 to 2 Ti at 2.88 Å
Cr: neighbours 6 O at 1.84–1.99 Å
O: neighbours 1 to 2 Ti at 1.90–2.03 Å, 0 to 1 Cr at 1.84–1.99 Å, 4 Li at 1.98–2.26 Å
Volume 612.7 Å³ per formula unit, formation energy -188.02 eV per formula unit

### Na2AgIrF6
Space group Fm-3m (No. 225), 40 atoms in the conventional cell
Cell: a = 8.611 Å
Na ×8 at 0.2500 0.7500 0.7500
Ag ×4 at 0.0000 0.0000 0.5000; neighbours 6 F at 2.31 Å
Ir ×4 at 0.0000 0.0000 0.0000; neighbours 6 F at 1.99 Å
F ×24 at 0.0000 0.0000 0.2314; neighbours 1 Ir at 1.99 Å, 1 Ag at 2.31 Å
Volume 159.6 Å³ per formula unit, formation energy -18.58 eV per formula unit